Crystal structure (computed, ±0.7 kcal/mol per atom)

LiFe4P7O24
Space group P-1 (No. 2), 72 atoms in the conventional cell
Cell: a = 10.061 Å, b = 10.130 Å, c = 10.574 Å, α = 108.17 °, β = 111.58 °, γ = 105.27 °
Li ×2 at 0.4575 0.8427 0.4326; neighbours 3 O at 1.97–2.27 Å
Fe ×2 at 0.0205 0.1799 0.5912; neighbours 6 O at 1.87–2.18 Å
Fe ×2 at 0.5128 0.6613 0.8905; neighbours 6 O at 1.89–2.18 Å
Fe ×2 at 0.0053 0.3867 0.0781; neighbours 6 O at 1.94–2.10 Å
Fe ×2 at 0.5004 0.0926 0.2490; neighbours 6 O at 1.90–2.06 Å
P ×2 at 0.8061 0.3718 0.5671; neighbours 4 O at 1.50–1.61 Å
P ×2 at 0.8027 0.0648 0.7346; neighbours 4 O at 1.48–1.61 Å
P ×2 at 0.7453 0.9645 0.2423; neighbours 4 O at 1.48–1.59 Å
P ×2 at 0.7491 0.5377 0.0481; neighbours 4 O at 1.52–1.56 Å
P ×2 at 0.2626 0.8168 0.8778; neighbours 4 O at 1.50–1.59 Å
P ×2 at 0.2370 0.2222 0.2342; neighbours 4 O at 1.47–1.59 Å
P ×2 at 0.7413 0.6051 0.4752; neighbours 4 O at 1.48–1.60 Å
O ×2 at 0.3664 0.5980 0.9563; neighbours 1 P at 1.52 Å, 1 Fe at 1.90 Å
O ×2 at 0.6197 0.9978 0.6549; neighbours 1 P at 1.55 Å, 2 Li at 2.04–2.27 Å, 1 Fe at 2.06 Å
O ×2 at 0.3715 0.0120 0.7040; neighbours 1 P at 1.52 Å, 1 Fe at 1.90 Å
O ×2 at 0.8782 0.2072 0.8800; neighbours 1 P at 1.48 Å, 1 Fe at 1.94 Å
O ×2 at 0.3443 0.4301 0.0792; neighbours 1 P at 1.52 Å, 1 Fe at 1.89 Å
O ×2 at 0.8500 0.9374 0.7757; neighbours 2 P at 1.57–1.61 Å
O ×2 at 0.3543 0.9323 0.0434; neighbours 1 P at 1.50 Å, 1 Fe at 1.93 Å
O ×2 at 0.8749 0.4998 0.0104; neighbours 1 P at 1.56 Å, 2 Fe at 2.04–2.10 Å
O ×2 at 0.8869 0.9738 0.3717; neighbours 1 P at 1.52 Å, 2 Fe at 2.08–2.18 Å
O ×2 at 0.3769 0.7820 0.8198; neighbours 1 P at 1.56 Å, 2 Fe at 2.02–2.15 Å
O ×2 at 0.8498 0.0774 0.6195; neighbours 1 P at 1.49 Å, 1 Fe at 1.94 Å
O ×2 at 0.1190 0.2588 0.1379; neighbours 1 P at 1.47 Å, 1 Fe at 2.04 Å
O ×2 at 0.3991 0.4994 0.6767; neighbours 1 P at 1.48 Å, 1 Fe at 1.98 Å
O ×2 at 0.9123 0.3055 0.5327; neighbours 1 P at 1.50 Å, 1 Fe at 1.98 Å
O ×2 at 0.8372 0.5166 0.5313; neighbours 2 P at 1.57–1.61 Å
O ×2 at 0.1794 0.8901 0.7789; neighbours 2 P at 1.59 Å
O ×2 at 0.3316 0.1713 0.9089; neighbours 1 P at 1.48 Å, 1 Fe at 1.93 Å
O ×2 at 0.1283 0.6752 0.8371; neighbours 1 P at 1.50 Å, 1 Fe at 1.95 Å
O ×2 at 0.8355 0.6741 0.2054; neighbours 1 P at 1.52 Å, 1 Fe at 1.87 Å
O ×2 at 0.1502 0.2489 0.5045; neighbours 1 P at 1.48 Å, 1 Fe at 1.96 Å
O ×2 at 0.3692 0.2137 0.2006; neighbours 1 P at 1.51 Å, 2 Fe at 2.06–2.18 Å
O ×2 at 0.8388 0.4320 0.7300; neighbours 1 P at 1.51 Å, 1 Fe at 1.94 Å
O ×2 at 0.3698 0.7392 0.5329; neighbours 1 P at 1.53 Å, 1 Li at 1.97 Å, 1 Fe at 2.02 Å
O ×2 at 0.6759 0.6550 0.5912; neighbours 2 P at 1.59 Å
Volume 430.3 Å³ per formula unit, formation energy -1907 kcal/mol